Crystal structures (calculated, machine-learned potential, ±0.7 kcal/mol per atom)

Mg14SnVO16
Space group P1 (No. 1), 32 atoms in the conventional cell
Cell: a = 4.314 Å, b = 8.482 Å, c = 8.554 Å, α = 90.00 °, β = 90.59 °, γ = 90.12 °
Mg ×1 at 0.0053 0.5000 0.0001; neighbours 6 O at 2.07–2.16 Å
Mg ×1 at 0.0019 0.4992 0.5004; neighbours 6 O at 1.95–2.18 Å
Mg ×1 at 0.5063 0.0003 0.2410; neighbours 6 O at 2.05–2.41 Å
Mg ×1 at 0.4888 0.0005 0.7562; neighbours 6 O at 2.07–2.16 Å
Mg ×1 at 0.5074 0.4999 0.2501; neighbours 6 O at 2.13–2.16 Å
Mg ×1 at 0.5028 0.4999 0.7517; neighbours 6 O at 2.11–2.16 Å
Mg ×1 at 0.5060 0.7481 0.9994; neighbours 6 O at 2.10–2.16 Å
Mg ×1 at 0.4963 0.7429 0.5021; neighbours 6 O at 2.07–2.25 Å
Mg ×1 at 0.5050 0.2522 0.9995; neighbours 6 O at 2.10–2.16 Å
Mg ×1 at 0.4936 0.2565 0.5022; neighbours 6 O at 2.06–2.22 Å
Mg ×1 at 0.0084 0.7458 0.2456; neighbours 6 O at 2.09–2.20 Å
Mg ×1 at 0.0020 0.7444 0.7531; neighbours 6 O at 2.08–2.17 Å
Mg ×1 at 0.0074 0.2540 0.2454; neighbours 6 O at 2.09–2.20 Å
Mg ×1 at 0.0006 0.2552 0.7533; neighbours 6 O at 2.07–2.16 Å
V ×1 at 0.0053 0.0001 0.9953; neighbours 6 O at 2.01–2.17 Å
Sn ×1 at 0.9538 0.9988 0.4936; neighbours 6 O at 1.97–2.37 Å
O ×1 at 0.0058 0.7441 0.9993; neighbours 5 Mg at 2.07–2.16 Å, 1 V at 2.17 Å
O ×1 at 0.0132 0.7296 0.5024; neighbours 5 Mg at 1.95–2.23 Å, 1 Sn at 2.30 Å
O ×1 at 0.0048 0.2560 0.9993; neighbours 5 Mg at 2.07–2.16 Å, 1 V at 2.17 Å
O ×1 at 0.0066 0.2682 0.5021; neighbours 5 Mg at 1.96–2.22 Å, 1 Sn at 2.30 Å
O ×1 at 0.5097 0.7514 0.2506; neighbours 6 Mg at 2.11–2.16 Å
O ×1 at 0.5029 0.7490 0.7514; neighbours 6 Mg at 2.11–2.16 Å
O ×1 at 0.5089 0.2489 0.2503; neighbours 6 Mg at 2.11–2.16 Å
O ×1 at 0.5016 0.2515 0.7522; neighbours 6 Mg at 2.11–2.16 Å
O ×1 at 0.5062 0.0000 0.9977; neighbours 4 Mg at 2.07–2.14 Å, 2 V at 2.15 Å
O ×1 at 0.4075 0.0034 0.5172; neighbours 2 Sn at 1.97–2.37 Å, 4 Mg at 2.07–2.41 Å
O ×1 at 0.5052 0.5002 0.0014; neighbours 6 Mg at 2.10–2.16 Å
O ×1 at 0.5061 0.4995 0.5001; neighbours 6 Mg at 2.06–2.18 Å
O ×1 at 0.0308 0.0005 0.2301; neighbours 1 V at 2.01 Å, 4 Mg at 2.05–2.27 Å, 1 Sn at 2.28 Å
O ×1 at 0.9899 0.0002 0.7556; neighbours 1 V at 2.05 Å, 4 Mg at 2.15–2.17 Å, 1 Sn at 2.24 Å
O ×1 at 0.0073 0.4999 0.2470; neighbours 6 Mg at 2.09–2.17 Å
O ×1 at 0.0027 0.4998 0.7541; neighbours 6 Mg at 2.07–2.17 Å
Volume 313.0 Å³ per formula unit, formation energy -2084 kcal/mol

---

Na5NdW4O16
Space group I4_1/a (No. 88), 104 atoms in the conventional cell, origin choice 2
Cell: a = 11.509 Å, c = 11.338 Å
Na ×16 at 0.8790 0.4546 0.3431; neighbours 6 O at 2.28–2.55 Å
Na ×4 at 0.5000 0.2500 0.8750; neighbours 4 O at 2.42 Å
Nd ×4 at 0.0000 0.7500 0.8750; neighbours 8 O at 2.42 Å
W ×16 at 0.3179 0.6546 0.8896; neighbours 4 O at 1.76–1.81 Å
O ×16 at 0.8513 0.7787 0.5237; neighbours 1 W at 1.78 Å, 3 Na at 2.39–2.55 Å
O ×16 at 0.6821 0.6662 0.6900; neighbours 1 W at 1.81 Å, 1 Na at 2.33 Å, 1 Nd at 2.42 Å
O ×16 at 0.8166 0.5338 0.5157; neighbours 1 W at 1.76 Å, 2 Na at 2.28–2.44 Å
O ×16 at 0.4393 0.6337 0.7930; neighbours 1 W at 1.79 Å, 1 Na at 2.39 Å, 1 Nd at 2.43 Å
Volume 375.4 Å³ per formula unit, formation energy -1482 kcal/mol
Same arrangement of atoms: Na5LaMo4O16, Na5LuW4O16, Na5YMo4O16, Na5TbW4O16

---

Ag4MgO6
Space group R-3m (No. 166), 33 atoms in the conventional cell
Cell: a = 6.719 Å, c = 13.262 Å
Mg ×3 at 0.6667 0.3333 0.8333; neighbours 6 O at 2.07 Å
Ag ×9 at 0.3333 0.1667 0.6667; neighbours 4 O at 1.99 Å
Ag ×3 at 0.6667 0.3333 0.3333; neighbours 6 O at 2.46 Å
O ×18 at 0.8026 0.6052 0.9337; neighbours 3 Ag at 1.99–2.46 Å, 1 Mg at 2.07 Å
Volume 172.8 Å³ per formula unit, formation energy -125 kcal/mol